## Relaxed crystal structures (calculated, ±0.05 eV per atom)

### Li4Mn3NbO8
Space group Pc (No. 7), 32 atoms in the conventional cell
Cell: a = 6.027 Å, b = 6.148 Å, c = 10.209 Å, β = 124.63 °
Li ×2 at 0.4951 0.2623 0.0006
Li ×2 at 0.9728 0.5304 0.2457
Li ×2 at 0.0060 0.9982 0.7506
Li ×2 at 0.5007 0.2342 0.4984
Mn ×2 at 0.4931 0.5017 0.7516
Mn ×2 at 0.5018 0.0042 0.7504
Mn ×2 at 0.9976 0.2433 0.0035
Nb ×2 at 0.0007 0.7379 0.9966
O ×2 at 0.2834 0.2186 0.2497
O ×2 at 0.7227 0.2307 0.7520
O ×2 at 0.7699 0.4812 0.5061
O ×2 at 0.7517 0.9782 0.9859
O ×2 at 0.2211 0.2541 0.7352
O ×2 at 0.2273 0.5130 0.9933
O ×2 at 0.2495 0.0236 0.5130
O ×2 at 0.7758 0.2548 0.2624
Volume 155.7 Å³ per formula unit, formation energy −37.17 eV per formula unit

### Li5Mn6B6O18
Space group P1 (No. 1), 70 atoms in the conventional cell
Cell: a = 8.618 Å, b = 8.664 Å, c = 10.324 Å, α = 99.15 °, β = 98.54 °, γ = 107.97 °
Li: neighbours 4 to 5 O at 1.86–2.46 Å
Mn: neighbours 5 to 6 O at 1.90–2.69 Å
B: neighbours 3 O at 1.35–1.41 Å
O: neighbours 1 B at 1.35–1.41 Å, 0 to 2 Li at 1.86–2.46 Å, 1 to 2 Mn at 1.90–2.69 Å
Volume 353.9 Å³ per formula unit, formation energy −85.51 eV per formula unit

### KPtN
Space group P4_2/mmc (No. 131), 6 atoms in the conventional cell
Cell: a = 3.692 Å, c = 8.943 Å
K ×2 at 0.5000 0.5000 0.2500
Pt ×2 at 0.0000 0.0000 0.5000
N ×2 at 0.0000 0.5000 0.5000
Volume 61.0 Å³ per formula unit, formation energy 0.23 eV per formula unit

### RuSe2
Space group Pa-3 (No. 205), 12 atoms in the conventional cell
Cell: a = 5.908 Å
Ru ×4 at 0.5000 0.0000 0.0000
Se ×8 at 0.8806 0.6194 0.3806
Volume 51.6 Å³ per formula unit, formation energy −1.68 eV per formula unit
Same arrangement of atoms: PtAs2, SiP2, NiTe2, CuSe2

## Relaxed crystal structures (±0.03 eV per atom)

MnS
Space group Fm-3m (No. 225), 8 atoms in the conventional cell
Cell: a = 5.197 Å
Mn ×4 at 0.0000 0.0000 0.0000; neighbours 6 S at 2.60 Å
S ×4 at 0.5000 0.5000 0.5000; neighbours 6 Mn at 2.60 Å
Volume 35.1 Å³ per formula unit, formation energy -2.27 eV per formula unit

---

Cs2KNF6
Space group P1 (No. 1), 10 atoms in the conventional cell
Cell: a = 5.677 Å, b = 5.691 Å, c = 7.589 Å, α = 110.32 °, β = 111.86 °, γ = 91.82 °
Cs ×1 at 0.4313 0.9349 0.6791; neighbours 9 F at 2.85–3.54 Å
Cs ×1 at 0.8655 0.3625 0.5503; neighbours 9 F at 2.81–3.65 Å
K ×1 at 0.6684 0.6386 0.1169; neighbours 5 F at 2.53–3.14 Å
N ×1 at 0.0573 0.9837 0.0582; neighbours 3 F at 1.35–1.39 Å
F ×1 at 0.4620 0.4597 0.7276; neighbours 1 K at 2.53 Å, 4 Cs at 2.85–3.09 Å
F ×1 at 0.2101 0.8190 0.9928; neighbours 1 N at 1.39 Å, 1 K at 2.78 Å, 2 Cs at 3.25–3.31 Å
F ×1 at 0.6680 0.1910 0.1197; neighbours 2 K at 2.55–3.14 Å, 2 Cs at 2.81–2.87 Å
F ×1 at 0.2088 0.1032 0.2640; neighbours 1 N at 1.37 Å, 3 Cs at 3.41–3.49 Å
F ×1 at 0.8446 0.8417 0.5050; neighbours 1 K at 2.53 Å, 4 Cs at 2.86–3.07 Å
F ×1 at 0.0839 0.1657 0.9865; neighbours 1 N at 1.35 Å, 3 Cs at 3.47–3.65 Å
Volume 209.7 Å³ per formula unit, formation energy -18.17 eV per formula unit